Lowest-energy products of mixtures of solids, 0 K (computed)

LuCl3 + Hf: no products of lower energy found
SnCl2 + CdCl2: no products of lower energy found
DyBr3 + Co: no products of lower energy found
3 BeCl2 + 2 Ac -> 3 Be + 2 AcCl3   −171 ± 5 kcal/mol
CeF3 + Ir: no products of lower energy found
GdCl3 + Tc: no products of lower energy found
NiTe + 2 K -> Ni + K2Te   −69 ± 4 kcal/mol
MnI2 + Rh: no products of lower energy found

* * *

LuCl3 + Os: no products of lower energy found

CsBr + Ir: no products of lower energy found

2 AlI3 + 3 Eu ⟶ 2 Al + 3 EuI2
Formation energies (eV): AlI3 -3.14; Eu 0.00; Al 0.00; EuI2 -5.78.
ΔE = 2×(0.00) + 3×(-5.78) − 2×(-3.14) − 3×(0.00) = -11.06 ± 0.2 eV

ThS2 + SnS2: no products of lower energy found

Bi2S3 + SnS: no products of lower energy found

H2S + RuS2: no products of lower energy found

Rh2Se3 + 6 Rb ⟶ 2 Rh + 3 Rb2Se
Formation energies (eV): Rh2Se3 -2.530; Rb 0.000; Rh 0.000; Rb2Se -3.748.
ΔE = 2×(0.000) + 3×(-3.748) − 1×(-2.530) − 6×(0.000) ≈ -8.71 ± 0.4 eV

MnF4 + 4 Ag ⟶ 2 Ag2F + MnF2
Formation energies (eV): MnF4 -11.490; Ag 0.000; Ag2F -2.217; MnF2 -8.967.
ΔE = 2×(-2.217) + 1×(-8.967) − 1×(-11.490) − 4×(0.000) ≈ -1.91 ± 0.18 eV

BeBr2 + HgBr2: no products of lower energy found

Nd2S3 + Li2S: no products of lower energy found